# Crystal structure (computed, machine-learned potential, ±3 kJ/mol per atom)

Cu6Mn9O20
Space group Cm (No. 8), 140 atoms in the conventional cell
Cell: a = 10.551 Å, b = 5.747 Å, c = 24.428 Å, β = 102.39 °
Mn ×2 at 0.4799 0.5000 0.0048; neighbours 4 O at 1.98–2.02 Å
Mn ×2 at 0.5794 0.0000 0.8048; neighbours 4 O at 2.00–2.04 Å
Mn ×4 at 0.8646 0.2510 0.8765; neighbours 6 O at 1.90–1.94 Å
Mn ×2 at 0.6919 0.5000 0.6018; neighbours 4 O at 2.00–2.02 Å
Mn ×2 at 0.8147 0.5000 0.9764; neighbours 6 O at 1.91–2.21 Å
Mn ×4 at 0.4739 0.2524 0.6748; neighbours 6 O at 1.89–1.95 Å
Mn ×2 at 0.3026 0.5000 0.4019; neighbours 4 O at 2.01 Å
Mn ×2 at 0.7250 0.0000 0.6757; neighbours 6 O at 1.92–2.25 Å
Mn ×4 at 0.5847 0.7537 0.4734; neighbours 6 O at 1.89–1.96 Å
Mn ×4 at 0.1875 0.7534 0.2733; neighbours 6 O at 1.88–1.98 Å
Mn ×2 at 0.6326 0.5000 0.3727; neighbours 6 O at 1.93–2.22 Å
Mn ×4 at 0.2630 0.2488 0.0776; neighbours 6 O at 1.89–1.96 Å
Mn ×2 at 0.2251 0.5000 0.1756; neighbours 6 O at 1.91–1.97 Å
Cu ×2 at 0.6462 0.0000 0.9496; neighbours 4 O at 1.98–2.02 Å
Cu ×2 at 0.7552 0.5000 0.7486; neighbours 4 O at 1.98–2.04 Å
Cu ×2 at 0.6145 0.5000 0.8773; neighbours 6 O at 1.97–2.30 Å
Cu ×2 at 0.3697 0.5000 0.5447; neighbours 4 O at 1.99–2.03 Å
Cu ×2 at 0.4195 0.5000 0.7763; neighbours 6 O at 1.96–2.32 Å
Cu ×2 at 0.5271 0.0000 0.5732; neighbours 6 O at 1.96–2.35 Å
Cu ×2 at 0.4673 0.0000 0.3439; neighbours 4 O at 1.97–2.00 Å
Cu ×2 at 0.4067 0.0000 0.2029; neighbours 4 O at 1.96–2.01 Å
Cu ×2 at 0.3356 0.0000 0.4737; neighbours 6 O at 1.96–2.30 Å
Cu ×2 at 0.5438 0.5000 0.1481; neighbours 4 O at 1.95–2.02 Å
Cu ×2 at 0.4360 0.5000 0.2725; neighbours 6 O at 1.98–2.27 Å
Cu ×2 at 0.5147 0.0000 0.0784; neighbours 6 O at 1.97–2.29 Å
O ×2 at 0.9539 0.5000 0.9222; neighbours 3 Mn at 1.93–2.18 Å, 1 Cu at 2.00 Å
O ×2 at 0.7832 0.5000 0.8312; neighbours 2 Mn at 1.90 Å, 2 Cu at 1.98–2.30 Å
O ×4 at 0.7358 0.2743 0.9223; neighbours 2 Mn at 1.91–1.94 Å, 2 Cu at 1.98–2.02 Å
O ×2 at 0.5646 0.5000 0.7170; neighbours 2 Mn at 1.89 Å, 2 Cu at 1.99–2.32 Å
O ×4 at 0.4954 0.2722 0.8335; neighbours 2 Mn at 1.91–2.00 Å, 2 Cu at 1.96 Å
O ×4 at 0.8410 0.7733 0.7174; neighbours 2 Mn at 1.92 Å, 2 Cu at 1.99–2.04 Å
O ×2 at 0.3870 0.5000 0.6288; neighbours 3 Mn at 1.92–2.25 Å, 1 Cu at 2.03 Å
O ×2 at 0.9478 0.0000 0.9220; neighbours 3 Mn at 1.92–1.98 Å, 1 Cu at 2.26 Å
O ×2 at 0.7724 0.0000 0.8344; neighbours 3 Mn at 1.91–2.01 Å, 1 Cu at 2.32 Å
O ×2 at 0.6782 0.0000 0.5152; neighbours 2 Mn at 1.89 Å, 2 Cu at 1.99–2.35 Å
O ×4 at 0.6091 0.7752 0.6319; neighbours 3 Mn at 1.94–2.02 Å, 1 Cu at 1.99 Å
O ×2 at 0.5038 0.0000 0.4273; neighbours 2 Mn at 1.90 Å, 2 Cu at 1.99–2.30 Å
O ×4 at 0.4549 0.7697 0.5160; neighbours 1 Mn at 1.89 Å, 3 Cu at 1.96–1.99 Å
O ×2 at 0.5625 0.0000 0.7201; neighbours 4 Mn at 1.94–2.22 Å
O ×2 at 0.3849 0.0000 0.6317; neighbours 3 Mn at 1.92–2.01 Å, 1 Cu at 2.28 Å
O ×4 at 0.2151 0.7766 0.4276; neighbours 3 Mn at 1.93–2.01 Å, 1 Cu at 1.98 Å
O ×2 at 0.2769 0.0000 0.3184; neighbours 3 Mn at 1.92–2.22 Å, 1 Cu at 1.97 Å
O ×2 at 0.6045 0.5000 0.2295; neighbours 2 Mn at 1.88 Å, 2 Cu at 1.95–2.25 Å
O ×2 at 0.6680 0.5000 0.5183; neighbours 3 Mn at 1.92–2.00 Å, 1 Cu at 2.27 Å
O ×4 at 0.5566 0.2723 0.3173; neighbours 2 Mn at 1.93 Å, 2 Cu at 1.98–2.00 Å
O ×2 at 0.4972 0.5000 0.4273; neighbours 4 Mn at 1.95–2.15 Å
O ×4 at 0.3148 0.2756 0.2272; neighbours 2 Mn at 1.91–1.94 Å, 2 Cu at 1.98–2.01 Å
O ×2 at 0.3495 0.5000 0.1259; neighbours 3 Mn at 1.96 Å, 1 Cu at 2.00 Å
O ×2 at 0.1825 0.5000 0.0325; neighbours 2 Mn at 1.90 Å, 2 Cu at 1.98–2.29 Å
O ×2 at 0.2697 0.5000 0.3179; neighbours 3 Mn at 1.91–2.01 Å, 1 Cu at 2.27 Å
O ×4 at 0.1357 0.2748 0.1229; neighbours 2 Mn at 1.92 Å, 2 Cu at 1.97–2.02 Å
O ×2 at 0.6009 0.0000 0.2242; neighbours 3 Mn at 1.95–1.98 Å, 1 Cu at 2.00 Å
O ×4 at 0.3947 0.7740 0.0331; neighbours 3 Mn at 1.94–2.01 Å, 1 Cu at 1.98 Å
O ×2 at 0.3467 0.0000 0.1214; neighbours 2 Mn at 1.89 Å, 2 Cu at 1.96–2.25 Å
O ×2 at 0.1749 0.0000 0.0324; neighbours 4 Mn at 1.92–2.21 Å
Volume 361.7 Å³ per formula unit, formation energy -5335 kJ/mol

# Crystal structures (±0.05 eV/atom)

### Rb4MnAs2S8
Space group P-1 (No. 2), 30 atoms in the conventional cell
Cell: a = 9.003 Å, b = 9.093 Å, c = 11.082 Å, α = 105.88 °, β = 103.71 °, γ = 93.28 °
Rb ×2 at 0.4321 0.5165 0.7508
Rb ×2 at 0.2642 0.9808 0.9592
Rb ×2 at 0.1002 0.7377 0.5184
Rb ×2 at 0.8811 0.3178 0.8823
Mn ×2 at 0.6515 0.8626 0.5736
As ×2 at 0.4525 0.1117 0.7288
As ×2 at 0.8672 0.6863 0.7575
S ×2 at 0.5163 0.2628 0.9216
S ×2 at 0.4713 0.8762 0.7290
S ×2 at 0.2271 0.1323 0.6163
S ×2 at 0.9089 0.9254 0.7562
S ×2 at 0.0740 0.5775 0.7623
S ×2 at 0.6043 0.1676 0.6161
S ×2 at 0.7834 0.6686 0.9183
S ×2 at 0.6923 0.5822 0.5756
Volume 420.2 Å³ per formula unit, formation energy -0.954 eV/atom

---

### LaZn3P3
Space group P6_3/mmc (No. 194), 14 atoms in the conventional cell
Cell: a = 4.056 Å, c = 20.160 Å
La ×2 at 0.0000 0.0000 0.5000
Zn ×2 at 0.6667 0.3333 0.2500
Zn ×4 at 0.6667 0.3333 0.6311
P ×4 at 0.6667 0.3333 0.0888
P ×2 at 0.6667 0.3333 0.7500
Volume 143.6 Å³ per formula unit, formation energy -0.721 eV/atom